Relaxed crystal structures (computed, machine-learned potential, ±5 kJ/mol per atom)

### Ce2Fe22Ti2H
Space group Cm (No. 8), 54 atoms in the conventional cell
Cell: a = 12.094 Å, b = 4.763 Å, c = 12.091 Å, β = 90.13 °
Ce ×2 at 0.0031 0.0000 0.0031; neighbours 2 H at 2.38 Å, 19 Fe at 2.97–3.29 Å, 1 Ti at 3.19 Å
Ce ×2 at 0.0032 0.5000 0.5032; neighbours 19 Fe at 2.98–3.29 Å, 1 Ti at 3.20 Å, 2 Ce at 4.76 Å
Ti ×2 at 0.3153 0.0000 0.3164; neighbours 13 Fe at 2.37–2.91 Å, 1 Ce at 3.20 Å
Ti ×2 at 0.3167 0.5000 0.8157; neighbours 13 Fe at 2.37–2.90 Å, 1 Ce at 3.19 Å
Fe ×2 at 0.3878 0.0000 0.1109; neighbours 1 H at 1.91 Å, 9 Fe at 2.44–2.75 Å, 1 Ti at 2.64 Å, 2 Ce at 3.05 Å
Fe ×2 at 0.3907 0.5000 0.6086; neighbours 9 Fe at 2.44–2.73 Å, 1 Ti at 2.66 Å, 2 Ce at 3.03 Å
Fe ×2 at 0.1085 0.0000 0.3907; neighbours 9 Fe at 2.44–2.73 Å, 1 Ti at 2.66 Å, 2 Ce at 3.03 Å
Fe ×2 at 0.1109 0.5000 0.8878; neighbours 1 H at 1.91 Å, 9 Fe at 2.44–2.76 Å, 1 Ti at 2.64 Å, 2 Ce at 3.05 Å
Fe ×2 at 0.3859 0.5000 0.3864; neighbours 8 Fe at 2.46–2.69 Å, 2 Ti at 2.67 Å, 2 Ce at 3.11 Å
Fe ×2 at 0.3868 0.0000 0.8863; neighbours 1 H at 1.95 Å, 8 Fe at 2.47–2.72 Å, 2 Ti at 2.67 Å, 2 Ce at 3.10 Å
Fe ×2 at 0.1154 0.5000 0.1160; neighbours 1 H at 1.96 Å, 10 Fe at 2.45–2.76 Å, 2 Ce at 3.06 Å
Fe ×2 at 0.1166 0.0000 0.6160; neighbours 10 Fe at 2.44–2.73 Å, 2 Ce at 3.07 Å
Fe ×4 at 0.0006 0.2489 0.2505; neighbours 9 Fe at 2.37–2.63 Å, 1 Ti at 2.66 Å, 2 Ce at 3.22–3.28 Å
Fe ×4 at 0.0017 0.7492 0.7493; neighbours 9 Fe at 2.37–2.62 Å, 1 Ti at 2.66 Å, 2 Ce at 3.20–3.29 Å
Fe ×4 at 0.2498 0.7509 0.0011; neighbours 9 Fe at 2.37–2.62 Å, 1 Ti at 2.67 Å, 2 Ce at 3.21–3.29 Å
Fe ×4 at 0.2500 0.2510 0.5013; neighbours 9 Fe at 2.37–2.62 Å, 1 Ti at 2.66 Å, 2 Ce at 3.21–3.29 Å
Fe ×2 at 0.1779 0.5000 0.3214; neighbours 11 Fe at 2.44–2.95 Å, 2 Ti at 2.90 Å, 1 Ce at 3.05 Å
Fe ×2 at 0.1793 0.0000 0.8209; neighbours 11 Fe at 2.44–2.95 Å, 2 Ti at 2.90 Å, 1 Ce at 3.07 Å
Fe ×2 at 0.3203 0.5000 0.1788; neighbours 11 Fe at 2.44–2.95 Å, 2 Ti at 2.91 Å, 1 Ce at 3.07 Å
Fe ×2 at 0.3221 0.0000 0.6784; neighbours 11 Fe at 2.44–2.95 Å, 2 Ti at 2.90 Å, 1 Ce at 3.05 Å
Fe ×2 at 0.1766 0.0000 0.1774; neighbours 1 Ti at 2.37 Å, 12 Fe at 2.59–2.95 Å, 1 Ce at 2.97 Å
Fe ×2 at 0.1778 0.5000 0.6770; neighbours 1 Ti at 2.37 Å, 12 Fe at 2.59–2.95 Å, 1 Ce at 2.98 Å
H ×2 at 0.0008 0.5000 0.0007; neighbours 4 Fe at 1.91–1.96 Å, 2 Ce at 2.38 Å
Volume 348.2 Å³ per formula unit, formation energy -107 kJ/mol

---

### CsTaI6
Space group C2/c (No. 15), 32 atoms in the conventional cell
Cell: a = 13.439 Å, b = 6.976 Å, c = 13.611 Å, β = 101.26 °
Cs ×4 at 0.5000 0.5838 0.2500; neighbours 12 I at 3.96–4.09 Å
Ta ×4 at 0.2500 0.7500 0.5000; neighbours 6 I at 2.73–2.75 Å
I ×8 at 0.5733 0.9056 0.8941; neighbours 1 Ta at 2.75 Å, 2 Cs at 3.97–4.09 Å
I ×8 at 0.7120 0.9141 0.1722; neighbours 1 Ta at 2.74 Å, 2 Cs at 3.96–3.99 Å
I ×8 at 0.3536 0.5722 0.9652; neighbours 1 Ta at 2.73 Å, 2 Cs at 3.99 Å
Volume 312.9 Å³ per formula unit, formation energy -658 kJ/mol

---

### CrI2
Space group Cmc2_1 (No. 36), 12 atoms in the conventional cell
Cell: a = 3.919 Å, b = 7.483 Å, c = 13.464 Å
Cr ×4 at 0.5000 0.1641 0.8737; neighbours 6 I at 2.74–3.19 Å
I ×4 at 0.0000 0.2983 0.7520; neighbours 3 Cr at 2.74–3.19 Å
I ×4 at 0.5000 0.4705 0.4953; neighbours 3 Cr at 2.75–3.19 Å
Volume 98.7 Å³ per formula unit, formation energy -168 kJ/mol

---

### Fe5O3F7
Space group P1 (No. 1), 30 atoms in the conventional cell
Cell: a = 4.669 Å, b = 4.678 Å, c = 15.367 Å, α = 90.13 °, β = 90.21 °, γ = 91.93 °
Fe ×1 at 0.0053 0.0094 0.9999; neighbours 2 O at 1.92–1.94 Å, 4 F at 2.03–2.08 Å
Fe ×1 at 0.9677 0.9714 0.2004; neighbours 1 O at 1.92 Å, 5 F at 2.05–2.09 Å
Fe ×1 at 0.0331 0.0343 0.4012; neighbours 1 O at 1.91 Å, 5 F at 2.06–2.11 Å
Fe ×1 at 0.9594 0.9809 0.6066; neighbours 2 O at 1.86 Å, 4 F at 2.02–2.08 Å
Fe ×1 at 0.9988 0.0091 0.7953; neighbours 1 O at 1.98 Å, 5 F at 2.02–2.12 Å
Fe ×1 at 0.5153 0.5191 0.0948; neighbours 3 O at 1.91–2.00 Å, 3 F at 2.01–2.22 Å
Fe ×1 at 0.4969 0.5056 0.4978; neighbours 2 O at 1.87–1.93 Å, 4 F at 2.02–2.08 Å
Fe ×1 at 0.4964 0.4991 0.2973; neighbours 2 O at 1.89–1.93 Å, 4 F at 1.98–2.12 Å
Fe ×1 at 0.5399 0.4803 0.6945; neighbours 2 O at 1.85–1.90 Å, 4 F at 2.04–2.12 Å
Fe ×1 at 0.4980 0.5032 0.9132; neighbours 2 O at 1.88 Å, 4 F at 2.02–2.11 Å
O ×1 at 0.7994 0.1895 0.6972; neighbours 3 Fe at 1.85–1.98 Å
O ×1 at 0.7067 0.7110 0.9993; neighbours 3 Fe at 1.89–1.94 Å
O ×1 at 0.6732 0.6756 0.2000; neighbours 3 Fe at 1.89–1.92 Å
O ×1 at 0.6881 0.6816 0.5966; neighbours 3 Fe at 1.86–1.93 Å
O ×1 at 0.2991 0.3053 0.0016; neighbours 3 Fe at 1.88–2.00 Å
O ×1 at 0.3255 0.3313 0.4000; neighbours 3 Fe at 1.87–1.93 Å
F ×1 at 0.7936 0.2007 0.0979; neighbours 3 Fe at 2.01–2.09 Å
F ×1 at 0.7938 0.2065 0.3010; neighbours 3 Fe at 1.98–2.08 Å
F ×1 at 0.7980 0.1991 0.5050; neighbours 3 Fe at 2.02–2.10 Å
F ×1 at 0.7995 0.2073 0.8991; neighbours 3 Fe at 2.02–2.08 Å
F ×1 at 0.7151 0.7178 0.4000; neighbours 3 Fe at 2.06–2.12 Å
F ×1 at 0.6956 0.6874 0.8023; neighbours 3 Fe at 2.03–2.11 Å
F ×1 at 0.2828 0.2873 0.2006; neighbours 3 Fe at 2.03–2.22 Å
F ×1 at 0.2917 0.2847 0.5980; neighbours 3 Fe at 2.07 Å
F ×1 at 0.3161 0.3144 0.8012; neighbours 3 Fe at 2.02–2.10 Å
F ×1 at 0.1977 0.7988 0.0978; neighbours 3 Fe at 2.01–2.09 Å
F ×1 at 0.1968 0.8049 0.5070; neighbours 3 Fe at 2.02–2.11 Å
F ×1 at 0.2050 0.7983 0.3009; neighbours 3 Fe at 1.99–2.08 Å
F ×1 at 0.2033 0.8070 0.8971; neighbours 3 Fe at 2.03–2.08 Å
F ×1 at 0.2085 0.7791 0.6968; neighbours 3 Fe at 2.06–2.12 Å
Volume 167.7 Å³ per formula unit, formation energy -3193 kJ/mol

---

Relaxed crystal structures (±3 kJ/mol per atom)

### NaFeO2
Space group P6_3/mmc (No. 194), 8 atoms in the conventional cell
Cell: a = 3.001 Å, c = 10.757 Å
Na ×2 at 0.3333 0.6667 0.7500; neighbours 6 O at 2.37 Å
Fe ×2 at 0.0000 0.0000 0.0000; neighbours 6 O at 2.04 Å
O ×4 at 0.6667 0.3333 0.8997; neighbours 3 Fe at 2.04 Å, 3 Na at 2.37 Å
Volume 41.9 Å³ per formula unit, formation energy -699 kJ/mol

### RbSn2Se4
Space group P2_1/c (No. 14), 56 atoms in the conventional cell
Cell: a = 7.550 Å, b = 19.506 Å, c = 13.747 Å, β = 117.23 °
Rb ×4 at 0.3358 0.5569 0.5761; neighbours 8 Se at 3.36–3.88 Å
Rb ×4 at 0.4135 0.1999 0.5792; neighbours 10 Se at 3.46–4.42 Å
Sn ×4 at 0.1501 0.5364 0.8313; neighbours 4 Se at 2.46–2.57 Å
Sn ×4 at 0.1054 0.6402 0.2440; neighbours 4 Se at 2.49–2.56 Å
Sn ×4 at 0.8741 0.6790 0.7079; neighbours 4 Se at 2.44–2.57 Å
Sn ×4 at 0.5495 0.8768 0.6884; neighbours 4 Se at 2.71–3.17 Å
Se ×4 at 0.5348 0.7155 0.6580; neighbours 2 Sn at 2.44–3.17 Å, 3 Rb at 3.40–3.83 Å
Se ×4 at 0.4830 0.9769 0.3420; neighbours 2 Sn at 2.46–2.88 Å, 2 Rb at 3.36–3.59 Å
Se ×4 at 0.8885 0.9409 0.1335; neighbours 2 Sn at 2.56 Å, 3 Rb at 3.44–3.88 Å
Se ×4 at 0.0766 0.1365 0.1440; neighbours 2 Sn at 2.49–2.72 Å, 2 Rb at 3.55–4.42 Å
Se ×4 at 0.5292 0.1215 0.1378; neighbours 2 Sn at 2.51–2.71 Å, 3 Rb at 3.59–3.74 Å
Se ×4 at 0.9601 0.5587 0.0825; neighbours 2 Sn at 2.54 Å, 1 Rb at 3.84 Å
Se ×4 at 0.9357 0.2493 0.3680; neighbours 2 Sn at 2.55 Å, 2 Rb at 3.58–4.24 Å
Se ×4 at 0.1131 0.8477 0.4088; neighbours 2 Sn at 2.57 Å, 2 Rb at 3.62–4.16 Å
Volume 225.0 Å³ per formula unit, formation energy -478 kJ/mol

### LiTaO3
Space group Pc (No. 7), 20 atoms in the conventional cell
Cell: a = 7.508 Å, b = 5.157 Å, c = 5.388 Å, β = 90.00 °
Li ×2 at 0.4987 0.2508 0.7993; neighbours 3 O at 1.98–2.01 Å
Li ×2 at 0.9985 0.7485 0.3086; neighbours 3 O at 1.99–2.03 Å
Ta ×2 at 0.2489 0.2487 0.3018; neighbours 6 O at 1.96–1.99 Å
Ta ×2 at 0.7493 0.2493 0.3017; neighbours 6 O at 1.96–1.99 Å
O ×2 at 0.0005 0.1319 0.2645; neighbours 2 Ta at 1.97–1.99 Å, 1 Li at 1.99 Å
O ×2 at 0.5005 0.3671 0.3314; neighbours 2 Ta at 1.97–1.99 Å, 1 Li at 1.98 Å
O ×2 at 0.6919 0.0666 0.9872; neighbours 2 Ta at 1.96–1.99 Å, 1 Li at 2.01 Å
O ×2 at 0.1913 0.4339 0.6099; neighbours 2 Ta at 1.96–1.98 Å, 1 Li at 2.03 Å
O ×2 at 0.3100 0.9343 0.4902; neighbours 2 Ta at 1.97 Å, 1 Li at 1.99 Å
O ×2 at 0.8106 0.5643 0.1068; neighbours 2 Ta at 1.96–1.99 Å, 1 Li at 2.02 Å
Volume 52.2 Å³ per formula unit, formation energy -1413 kJ/mol

### MgMn2O2F2
Space group Pmm2 (No. 25), 7 atoms in the conventional cell
Cell: a = 3.158 Å, b = 4.010 Å, c = 6.449 Å
Mg ×1 at 0.5000 0.0000 0.6079; neighbours 4 F at 2.01–2.11 Å, 2 O at 2.09 Å
Mn ×1 at 0.5000 0.0000 0.1291; neighbours 4 O at 2.02–2.54 Å, 2 F at 2.31 Å
Mn ×1 at 0.0000 0.5000 0.8842; neighbours 4 O at 2.05–2.07 Å, 2 F at 2.35 Å
O ×1 at 0.0000 0.0000 0.8200; neighbours 4 Mn at 2.05–2.54 Å, 2 Mg at 2.09 Å
O ×1 at 0.5000 0.5000 0.0913; neighbours 4 Mn at 2.02–2.07 Å
F ×1 at 0.0000 0.0000 0.3898; neighbours 2 Mg at 2.11 Å, 2 Mn at 2.31 Å
F ×1 at 0.5000 0.5000 0.6148; neighbours 2 Mg at 2.01 Å, 2 Mn at 2.35 Å
Volume 81.7 Å³ per formula unit, formation energy -1782 kJ/mol

### MnPS3
Space group C2/m (No. 12), 20 atoms in the conventional cell
Cell: a = 6.059 Å, b = 10.502 Å, c = 6.768 Å, β = 107.16 °
Mn ×4 at 0.5000 0.1672 0.5000; neighbours 6 S at 2.61 Å
P ×4 at 0.5560 0.5000 0.6689; neighbours 3 S at 2.03 Å, 1 P at 2.18 Å
S ×8 at 0.7439 0.3387 0.7508; neighbours 1 P at 2.03 Å, 2 Mn at 2.61 Å
S ×4 at 0.7409 0.5000 0.2507; neighbours 1 P at 2.03 Å, 2 Mn at 2.61 Å
Volume 102.9 Å³ per formula unit, formation energy -341 kJ/mol

### Nb6PbTe8
Space group P-3 (No. 147), 15 atoms in the conventional cell
Cell: a = 10.658 Å, c = 3.618 Å
Nb ×6 at 0.5122 0.6139 0.7488; neighbours 6 Te at 2.77–2.97 Å, 6 Nb at 2.93–3.88 Å
Te ×6 at 0.6656 0.9351 0.7519; neighbours 4 Nb at 2.77–2.97 Å, 1 Pb at 3.40 Å
Te ×2 at 0.6667 0.3333 0.7512; neighbours 6 Nb at 2.88 Å
Pb ×1 at 0.0000 0.0000 0.5000; neighbours 6 Te at 3.40 Å, 2 Pb at 3.62 Å
Volume 356.0 Å³ per formula unit, formation energy -782 kJ/mol